# Crystal structures (calculated, from a machine-learned potential, ±5 kJ/mol per atom)

Ca19Co2P14O56
Space group R3 (No. 146), 273 atoms in the conventional cell
Cell: a = 10.304 Å, c = 36.922 Å
Ca ×9 at 0.2054 0.8232 0.8372
Ca ×9 at 0.2608 0.1401 0.6743
Ca ×9 at 0.7209 0.8782 0.9323
Ca ×9 at 0.8241 0.2049 0.7676
Ca ×9 at 0.6061 0.7987 0.7321
Ca ×9 at 0.5256 0.4635 0.8988
Ca ×3 at 0.3333 0.6667 0.9746
Co ×3 at 0.6667 0.3333 0.8310
Co ×3 at 0.0000 0.0000 0.9964
P ×9 at 0.9751 0.5064 0.6962
P ×9 at 0.8590 0.1753 0.8634
P ×3 at 0.3333 0.6667 0.8991
P ×3 at 0.0000 0.0000 0.7306
P ×9 at 0.0109 0.5256 0.8000
P ×9 at 0.8510 0.1948 0.9669
O ×9 at 0.5821 0.8409 0.9909
O ×9 at 0.9121 0.1856 0.8246
O ×9 at 0.1480 0.5755 0.6978
O ×9 at 0.7583 0.2477 0.8680
O ×9 at 0.0871 0.4520 0.7798
O ×9 at 0.7007 0.1238 0.9473
O ×9 at 0.8408 0.4307 0.7930
O ×9 at 0.9241 0.0983 0.9589
O ×3 at 0.3333 0.6667 0.8585
O ×3 at 0.0000 0.0000 0.6886
O ×9 at 0.3353 0.5292 0.9156
O ×9 at 0.8613 0.8534 0.7424
O ×9 at 0.0639 0.6859 0.7870
O ×9 at 0.9612 0.3567 0.9553
O ×9 at 0.9434 0.6123 0.7190
O ×9 at 0.0001 0.2754 0.8863
O ×9 at 0.9013 0.3457 0.7099
O ×9 at 0.7672 0.0142 0.8773
O ×9 at 0.0468 0.5312 0.8403
O ×9 at 0.1544 0.8628 0.6740
Volume 1131.6 Å³ per formula unit, formation energy -27801 kJ/mol
Same arrangement of atoms: Ca19Mg2P14O56

---

MgYb2Si2
Space group P4/mbm (No. 127), 10 atoms in the conventional cell
Cell: a = 7.099 Å, c = 4.189 Å
Yb ×4 at 0.3234 0.8234 0.5000
Mg ×2 at 0.5000 0.5000 0.0000
Si ×4 at 0.8818 0.3818 0.0000
Volume 105.6 Å³ per formula unit, formation energy -249 kJ/mol
Same arrangement of atoms: MgTb2Si2, MgSm2Si2, MgLu2Ge2, MgTb2Ge2

---

LiMg30TiO32
Space group P4/mmm (No. 123), 64 atoms in the conventional cell
Cell: a = 8.378 Å, c = 8.371 Å
Li ×1 at 0.5000 0.5000 0.5000
Mg ×2 at 0.0000 0.5000 0.0000
Mg ×2 at 0.0000 0.5000 0.5000
Mg ×1 at 0.0000 0.0000 0.0000
Mg ×1 at 0.0000 0.0000 0.5000
Mg ×8 at 0.7513 0.5000 0.2558
Mg ×8 at 0.7501 0.0000 0.2512
Mg ×4 at 0.7516 0.7516 0.0000
Mg ×4 at 0.7473 0.7473 0.5000
Ti ×1 at 0.5000 0.5000 0.0000
O ×4 at 0.5000 0.7498 0.0000
O ×4 at 0.5000 0.7548 0.5000
O ×4 at 0.0000 0.7499 0.0000
O ×4 at 0.0000 0.7506 0.5000
O ×8 at 0.7494 0.7494 0.2493
O ×2 at 0.5000 0.5000 0.2359
O ×4 at 0.0000 0.5000 0.2483
O ×2 at 0.0000 0.0000 0.2493
Volume 587.6 Å³ per formula unit, formation energy -19183 kJ/mol
Same arrangement of atoms: Mg30YFeO32, Mg30SnNbO32, SrMg30NiO32, KMg30TiO32